Crystal structures (computed, ±5 kJ/mol per atom)

SrZnSb2
Space group Pnma (No. 62), 16 atoms in the conventional cell
Cell: a = 22.643 Å, b = 4.364 Å, c = 4.399 Å
Sr ×4 at 0.1151 0.7500 0.7739; neighbours 8 Sb at 3.37–3.43 Å, 4 Zn at 3.75 Å, 4 Sr at 4.36–4.40 Å
Zn ×4 at 0.2501 0.7500 0.2747; neighbours 4 Sb at 2.74 Å, 4 Sr at 3.75 Å
Sb ×4 at 0.5012 0.7500 0.2200; neighbours 4 Sb at 2.92–3.29 Å, 4 Sr at 3.37–3.43 Å
Sb ×4 at 0.8234 0.7500 0.7257; neighbours 4 Zn at 2.74 Å, 4 Sr at 3.40 Å
Volume 108.7 Å³ per formula unit, formation energy -267 kJ/mol

TaSb2
Space group C2/m (No. 12), 12 atoms in the conventional cell
Cell: a = 10.205 Å, b = 3.632 Å, c = 8.294 Å, β = 120.36 °
Ta ×4 at 0.6520 0.5000 0.1898; neighbours 8 Sb at 2.83–2.96 Å, 3 Ta at 3.11–3.63 Å
Sb ×4 at 0.8533 0.0000 0.4664; neighbours 3 Sb at 2.76–3.04 Å, 3 Ta at 2.83–2.88 Å
Sb ×4 at 0.5944 0.0000 0.8869; neighbours 5 Ta at 2.90–2.96 Å, 3 Sb at 3.30 Å
Volume 66.3 Å³ per formula unit, formation energy -83 kJ/mol

---

### TaSb3
Space group Fm-3m (No. 225), 16 atoms in the conventional cell
Cell: a = 7.115 Å
Ta ×4; neighbours 14 Sb at 3.08–3.56 Å
Sb ×8; neighbours 4 Ta at 3.08 Å, 4 Sb at 3.08 Å
Sb ×4; neighbours 8 Sb at 3.08 Å, 6 Ta at 3.56 Å
Volume 90.0 Å³ per formula unit, formation energy 182 kJ/mol
Same arrangement of atoms: Be3Cu, NpAu3, Mo3I

---

### Ta3Sb
Space group Pm-3n (No. 223), 8 atoms in the conventional cell
Cell: a = 5.247 Å
Ta ×6; neighbours 10 Ta at 2.62–3.21 Å, 4 Sb at 2.93 Å
Sb ×2; neighbours 12 Ta at 2.93 Å
Volume 72.2 Å³ per formula unit, formation energy −88 kJ/mol
Same arrangement of atoms: Mo3Ga, Cr3Si, Nb3Al, Zr3Hg